## Crystal structure (calculated, ±0.05 eV per atom)

### CeNiSb3
Space group Pbcm (No. 57), 40 atoms in the conventional cell
Cell: a = 12.565 Å, b = 6.166 Å, c = 12.119 Å
Ce ×4 at 0.3045 0.2791 0.2500; neighbours 9 Sb at 3.19–3.29 Å, 2 Ni at 3.27 Å, 4 Ce at 4.20–4.45 Å
Ce ×4 at 0.2996 0.7500 0.0000; neighbours 9 Sb at 3.19–3.39 Å, 2 Ni at 3.54 Å, 4 Ce at 4.20–4.45 Å
Ni ×8 at 0.9025 0.9517 0.6357; neighbours 6 Sb at 2.55–2.66 Å, 1 Ni at 2.77 Å, 2 Ce at 3.27–3.54 Å
Sb ×4 at 0.2200 0.7226 0.7500; neighbours 2 Ni at 2.66 Å, 1 Sb at 3.06 Å, 4 Ce at 3.19–3.27 Å
Sb ×4 at 0.7752 0.7500 0.0000; neighbours 2 Ni at 2.61 Å, 1 Sb at 3.19 Å, 4 Ce at 3.20–3.22 Å
Sb ×8 at 0.4971 0.4847 0.8760; neighbours 4 Sb at 3.01–3.08 Å, 4 Ce at 3.27–3.33 Å
Sb ×4 at 0.9417 0.5936 0.7500; neighbours 4 Ni at 2.55–2.65 Å, 1 Sb at 3.06 Å, 1 Ce at 3.19 Å
Sb ×4 at 0.9705 0.2500 0.5000; neighbours 4 Ni at 2.61 Å, 3 Sb at 3.17–3.19 Å, 1 Ce at 3.39 Å
Volume 117.4 Å³ per formula unit, formation energy -3.77 eV per formula unit